Crystal structures (computed, from a machine-learned potential, ±0.05 eV/atom)

### Cs2SbF5
Space group P2_1 (No. 4), 32 atoms in the conventional cell
Cell: a = 9.432 Å, b = 6.170 Å, c = 12.312 Å, β = 90.08 °
Cs ×2 at 0.9954 0.7457 0.2139
Cs ×2 at 0.5039 0.2455 0.7140
Cs ×2 at 0.6215 0.7557 0.9302
Cs ×2 at 0.8778 0.2554 0.4297
Sb ×2 at 0.6960 0.7667 0.5586
Sb ×2 at 0.8040 0.2673 0.0585
F ×2 at 0.8528 0.7439 0.4320
F ×2 at 0.6459 0.2440 0.9324
F ×2 at 0.8295 0.9809 0.6410
F ×2 at 0.1725 0.0609 0.3760
F ×2 at 0.6730 0.0613 0.1242
F ×2 at 0.3284 0.9814 0.8586
F ×2 at 0.3867 0.9803 0.4983
F ×2 at 0.8864 0.9806 0.0015
F ×2 at 0.5903 0.7141 0.6992
F ×2 at 0.9110 0.2151 0.1987
Volume 179.1 Å³ per formula unit, formation energy -2.768 eV/atom

---

### Eu2Pd2In
Space group C2/c (No. 15), 20 atoms in the conventional cell
Cell: a = 10.234 Å, b = 5.889 Å, c = 8.216 Å, β = 104.09 °
Eu ×8 at 0.3519 0.1425 0.3519
In ×4 at 0.5000 0.6448 0.2500
Pd ×8 at 0.1337 0.1351 0.0016
Volume 120.1 Å³ per formula unit, formation energy -0.752 eV/atom

---

### LiMnPO4F
Space group P1 (No. 1), 64 atoms in the conventional cell
Cell: a = 4.976 Å, b = 12.635 Å, c = 12.774 Å, α = 60.49 °, β = 89.53 °, γ = 89.67 °
Li: neighbours 3 to 4 O at 1.90–2.44 Å, 1 to 2 F at 1.88–2.24 Å
Mn: neighbours 2 F at 1.83–2.42 Å, 4 O at 1.85–2.42 Å
P: neighbours 4 O at 1.50–1.58 Å
O: neighbours 1 P at 1.50–1.58 Å, 1 Mn at 1.85–2.42 Å, 0 to 2 Li at 1.90–2.44 Å
F: neighbours 2 Mn at 1.83–2.42 Å, 0 to 2 Li at 1.88–2.24 Å
Volume 87.4 Å³ per formula unit, formation energy -2.527 eV/atom

---

### YbAl2
Space group Fd-3m (No. 227), 24 atoms in the conventional cell, origin choice 2
Cell: a = 7.865 Å
Yb ×8 at 0.6250 0.1250 0.1250
Al ×16 at 0.2500 0.5000 0.7500
Volume 60.8 Å³ per formula unit, formation energy -0.408 eV/atom

---

### NaCaCeBiO6
Space group P-4n2 (No. 118), 20 atoms in the conventional cell
Cell: a = 5.792 Å, c = 8.489 Å
Na ×2 at 0.5000 0.0000 0.2500
Ca ×2 at 0.0000 0.5000 0.2500
Ce ×2 at 0.0000 0.0000 0.5000
Bi ×2 at 0.0000 0.0000 0.0000
O ×4 at 0.0000 0.0000 0.2435
O ×8 at 0.3168 0.1657 0.9863
Volume 142.4 Å³ per formula unit, formation energy -2.343 eV/atom

---

### CuCr4O12
Space group C2 (No. 5), 34 atoms in the conventional cell
Cell: a = 9.798 Å, b = 8.714 Å, c = 5.695 Å, β = 108.96 °
Cr ×4 at 0.8025 0.4050 0.0149
Cr ×4 at 0.7977 0.5964 0.5221
Cu ×2 at 0.0000 0.9182 0.5000
O ×4 at 0.6304 0.3984 0.8907
O ×4 at 0.8613 0.2352 0.0731
O ×4 at 0.6242 0.5895 0.4448
O ×4 at 0.8708 0.4809 0.7922
O ×4 at 0.8537 0.5141 0.2851
O ×4 at 0.8615 0.7704 0.5707
Volume 229.9 Å³ per formula unit, formation energy -1.479 eV/atom